# Relaxed crystal structure (calculated, from a machine-learned potential, ±3 kJ/mol per atom)

Sr2Cu2GdCrO8
Space group Amm2 (No. 38), 28 atoms in the conventional cell
Cell: a = 10.960 Å, b = 5.457 Å, c = 5.502 Å
Sr ×4 at 0.1776 0.0000 0.5169; neighbours 12 O at 2.56–2.96 Å
Gd ×2 at 0.5000 0.0000 0.5023; neighbours 8 O at 2.42 Å
Cr ×2 at 0.0000 0.0000 0.0459; neighbours 6 O at 1.75–2.13 Å
Cu ×4 at 0.3539 0.0000 0.0036; neighbours 5 O at 1.94–2.17 Å
O ×8 at 0.3677 0.2498 0.2528; neighbours 2 Cu at 1.94 Å, 2 Gd at 2.42 Å, 2 Sr at 2.81–2.88 Å
O ×4 at 0.1567 0.0000 0.9798; neighbours 1 Cr at 1.76 Å, 1 Cu at 2.17 Å, 4 Sr at 2.56–2.96 Å
O ×4 at 0.0000 0.2390 0.2575; neighbours 2 Cr at 1.75–2.13 Å, 4 Sr at 2.74 Å
Volume 164.5 Å³ per formula unit, formation energy -3169 kJ/mol

* * *

# Relaxed crystal structures (±1.2 kcal/mol per atom)

Rb2CuCr4H4O16
Space group P-1 (No. 2), 27 atoms in the conventional cell
Cell: a = 7.394 Å, b = 7.454 Å, c = 7.607 Å, α = 94.96 °, β = 91.10 °, γ = 119.20 °
Rb ×2 at 0.2301 0.7282 0.1705; neighbours 12 O at 2.89–3.69 Å
Cr ×2 at 0.2929 0.5370 0.6661; neighbours 4 O at 1.60–1.77 Å
Cr ×2 at 0.2815 0.2324 0.1023; neighbours 4 O at 1.60–1.78 Å
Cu ×1 at 0.0000 0.0000 0.5000; neighbours 6 O at 1.95–2.21 Å
H ×2 at 0.3706 0.1259 0.5607; neighbours 1 O at 0.98 Å
H ×2 at 0.2609 0.0170 0.7250; neighbours 1 O at 0.98 Å
O ×2 at 0.4926 0.5406 0.8022; neighbours 2 Cr at 1.77 Å, 1 Rb at 3.51 Å
O ×2 at 0.1733 0.0875 0.2593; neighbours 1 Cr at 1.63 Å, 1 Cu at 2.21 Å, 1 Rb at 2.93 Å
O ×2 at 0.2485 0.0049 0.5955; neighbours 2 H at 0.98 Å, 1 Cu at 1.95 Å, 2 Rb at 3.64–3.69 Å
O ×2 at 0.3963 0.6654 0.5006; neighbours 1 Cr at 1.62 Å, 1 Rb at 2.95 Å
O ×2 at 0.1298 0.3042 0.0182; neighbours 1 Cr at 1.60 Å, 2 Rb at 2.89–2.99 Å
O ×2 at 0.6557 0.8959 0.0449; neighbours 1 Cr at 1.63 Å, 2 Rb at 2.98–3.13 Å
O ×2 at 0.8819 0.7033 0.3985; neighbours 1 Cr at 1.64 Å, 1 Cu at 2.01 Å, 1 Rb at 3.07 Å
O ×2 at 0.1869 0.6464 0.7813; neighbours 1 Cr at 1.60 Å, 2 Rb at 2.95–3.04 Å
Volume 363.7 Å³ per formula unit, formation energy -975 kcal/mol

---

CuCrHfS4
Space group P1 (No. 1), 28 atoms in the conventional cell
Cell: a = 3.598 Å, b = 11.197 Å, c = 13.286 Å, α = 88.00 °, β = 89.88 °, γ = 89.82 °
Hf ×1 at 0.2875 0.0618 0.1094; neighbours 6 S at 2.48–2.56 Å
Hf ×1 at 0.7955 0.4418 0.6007; neighbours 6 S at 2.46–2.73 Å
Hf ×1 at 0.7889 0.9173 0.4123; neighbours 6 S at 2.47–2.66 Å
Hf ×1 at 0.2884 0.6002 0.9030; neighbours 6 S at 2.46–2.56 Å
Cr ×1 at 0.7796 0.9704 0.8973; neighbours 6 S at 2.39–2.51 Å
Cr ×1 at 0.2844 0.5499 0.3844; neighbours 6 S at 2.38–2.54 Å
Cr ×1 at 0.2895 0.0631 0.5937; neighbours 6 S at 2.37–2.70 Å
Cr ×1 at 0.7849 0.4309 0.0857; neighbours 6 S at 2.40–2.50 Å
Cu ×1 at 0.7763 0.7818 0.7625; neighbours 4 S at 2.34–2.53 Å
Cu ×1 at 0.9448 0.3057 0.2844; neighbours 3 S at 2.22–2.42 Å
Cu ×1 at 0.8941 0.6393 0.1983; neighbours 4 S at 2.20–2.89 Å
Cu ×1 at 0.4914 0.1624 0.7727; neighbours 3 S at 2.21–2.29 Å
S ×1 at 0.2888 0.9698 0.2862; neighbours 3 Hf at 2.51–2.53 Å
S ×1 at 0.7922 0.0006 0.7089; neighbours 2 Cu at 2.29–2.53 Å, 3 Cr at 2.44–2.51 Å
S ×1 at 0.7889 0.5727 0.7698; neighbours 1 Cu at 2.34 Å, 3 Hf at 2.55–2.73 Å
S ×1 at 0.2878 0.4706 0.2078; neighbours 3 Cu at 2.36–2.89 Å, 3 Cr at 2.46–2.54 Å
S ×1 at 0.7890 0.9166 0.0727; neighbours 1 Cr at 2.39 Å, 2 Hf at 2.48 Å
S ×1 at 0.2716 0.1106 0.9236; neighbours 1 Cu at 2.21 Å, 2 Cr at 2.40–2.44 Å, 1 Hf at 2.51 Å
S ×1 at 0.2953 0.5885 0.5596; neighbours 1 Cr at 2.38 Å, 2 Hf at 2.48 Å
S ×1 at 0.7850 0.4069 0.4187; neighbours 1 Cu at 2.22 Å, 2 Cr at 2.44 Å, 1 Hf at 2.46 Å
S ×1 at 0.2884 0.8641 0.5374; neighbours 1 Cr at 2.37 Å, 2 Hf at 2.51 Å
S ×1 at 0.7904 0.1182 0.4825; neighbours 2 Cr at 2.39 Å, 1 Hf at 2.47 Å
S ×1 at 0.7837 0.6373 0.0310; neighbours 1 Cu at 2.26 Å, 1 Cr at 2.40 Å, 2 Hf at 2.51–2.53 Å
S ×1 at 0.2864 0.3929 0.9710; neighbours 2 Cr at 2.40 Å, 1 Hf at 2.46 Å
S ×1 at 0.2821 0.8271 0.8747; neighbours 2 Cu at 2.38–2.42 Å, 2 Cr at 2.43 Å, 1 Hf at 2.56 Å
S ×1 at 0.7850 0.2166 0.1448; neighbours 1 Cu at 2.22 Å, 1 Cr at 2.50 Å, 2 Hf at 2.55 Å
S ×1 at 0.7849 0.6922 0.3537; neighbours 1 Cu at 2.20 Å, 2 Cr at 2.42 Å, 1 Hf at 2.66 Å
S ×1 at 0.2952 0.2909 0.6533; neighbours 1 Cu at 2.22 Å, 2 Hf at 2.55 Å, 1 Cr at 2.70 Å
Volume 133.7 Å³ per formula unit, formation energy -173 kcal/mol

---

CuCrHfS4
Space group P2/m (No. 10), 7 atoms in the conventional cell
Cell: a = 5.863 Å, b = 3.545 Å, c = 6.063 Å, β = 91.01 °
Hf ×1 at 0.0000 0.5000 0.5000; neighbours 6 S at 2.52 Å
Cr ×1 at 0.0000 0.0000 0.0000; neighbours 6 S at 2.44 Å
Cu ×1 at 0.5000 0.0000 0.0000; neighbours 6 S at 2.43–2.54 Å
S ×2 at 0.7535 0.0000 0.3217; neighbours 1 Cu at 2.43 Å, 1 Cr at 2.45 Å, 2 Hf at 2.52 Å
S ×2 at 0.7613 0.5000 0.8422; neighbours 2 Cr at 2.44 Å, 1 Hf at 2.52 Å, 2 Cu at 2.54 Å
Volume 126.0 Å³ per formula unit, formation energy -185 kcal/mol

---

CuCrHfS4
Space group P1 (No. 1), 56 atoms in the conventional cell
Cell: a = 6.826 Å, b = 11.595 Å, c = 12.464 Å, α = 89.22 °, β = 84.98 °, γ = 87.59 °
Hf ×1 at 0.8228 0.8827 0.6785; neighbours 6 S at 2.52–2.62 Å
Hf ×1 at 0.2097 0.1312 0.1622; neighbours 7 S at 2.46–2.73 Å
Hf ×1 at 0.9701 0.6128 0.1819; neighbours 6 S at 2.40–2.59 Å
Hf ×1 at 0.0570 0.3911 0.6925; neighbours 6 S at 2.47–2.63 Å
Hf ×1 at 0.5424 0.1088 0.8476; neighbours 6 S at 2.46–2.62 Å
Hf ×1 at 0.2752 0.6391 0.8810; neighbours 8 S at 2.47–3.46 Å
Hf ×1 at 0.6597 0.3912 0.3307; neighbours 6 S at 2.43–2.61 Å
Hf ×1 at 0.3859 0.1274 0.4892; neighbours 7 S at 2.51–2.84 Å
Cr ×1 at 0.4361 0.8739 0.3270; neighbours 6 S at 2.32–2.51 Å
Cr ×1 at 0.6302 0.8507 0.9565; neighbours 6 S at 2.28–2.81 Å
Cr ×1 at 0.6913 0.6499 0.4503; neighbours 6 S at 2.35–2.62 Å
Cr ×1 at 0.2540 0.3517 0.9506; neighbours 6 S at 2.32–2.46 Å
Cr ×1 at 0.2211 0.8520 0.0835; neighbours 6 S at 2.34–2.44 Å
Cr ×1 at 0.9199 0.1442 0.4534; neighbours 6 S at 2.36–2.51 Å
Cr ×1 at 0.1646 0.6534 0.5663; neighbours 6 S at 2.37–2.82 Å
Cr ×1 at 0.7499 0.3617 0.9755; neighbours 6 S at 2.35–2.51 Å
Cu ×1 at 0.2961 0.9077 0.6296; neighbours 4 S at 2.27–2.38 Å
Cu ×1 at 0.6670 0.0994 0.2304; neighbours 5 S at 2.35–2.57 Å
Cu ×1 at 0.4105 0.5598 0.2261; neighbours 6 S at 2.35–2.94 Å
Cu ×1 at 0.6165 0.3978 0.6581; neighbours 4 S at 2.33–2.39 Å
Cu ×1 at 0.9270 0.8632 0.2958; neighbours 6 S at 2.30–2.80 Å
Cu ×1 at 0.0051 0.1381 0.7694; neighbours 4 S at 2.28–2.38 Å
Cu ×1 at 0.8636 0.6242 0.7725; neighbours 4 S at 2.26–2.46 Å
Cu ×1 at 0.1445 0.3739 0.2691; neighbours 4 S at 2.27–2.41 Å
S ×1 at 0.8452 0.9834 0.8640; neighbours 1 Cu at 2.38 Å, 1 Cr at 2.39 Å, 2 Hf at 2.50–2.62 Å
S ×1 at 0.1837 0.0271 0.3581; neighbours 2 Cr at 2.43 Å, 2 Hf at 2.55–2.70 Å, 1 Cu at 2.80 Å
S ×1 at 0.9380 0.5177 0.3664; neighbours 1 Cu at 2.41 Å, 1 Cr at 2.41 Å, 2 Hf at 2.52 Å
S ×1 at 0.9996 0.4845 0.8839; neighbours 1 Cu at 2.34 Å, 2 Cr at 2.46 Å, 2 Hf at 2.63–2.65 Å
S ×1 at 0.4812 0.9587 0.1484; neighbours 1 Cu at 2.40 Å, 3 Cr at 2.41–2.81 Å, 1 Hf at 2.67 Å
S ×1 at 0.5412 0.0304 0.6586; neighbours 1 Cu at 2.30 Å, 3 Hf at 2.54–2.66 Å
S ×1 at 0.3381 0.5248 0.6799; neighbours 1 Cu at 2.35 Å, 1 Cr at 2.39 Å, 2 Hf at 2.51–2.84 Å
S ×1 at 0.7065 0.4700 0.1400; neighbours 1 Cu at 2.41 Å, 1 Cr at 2.41 Å, 2 Hf at 2.53–2.59 Å
S ×1 at 0.3316 0.9534 0.9187; neighbours 2 Cr at 2.40–2.43 Å, 1 Hf at 2.46 Å
S ×1 at 0.6686 0.0086 0.4002; neighbours 2 Cu at 2.35–2.66 Å, 2 Cr at 2.51 Å, 1 Hf at 2.51 Å
S ×1 at 0.4178 0.5304 0.4130; neighbours 1 Cu at 2.35 Å, 1 Hf at 2.43 Å, 2 Cr at 2.45–2.82 Å
S ×1 at 0.5095 0.4722 0.8913; neighbours 2 Cr at 2.34 Å, 1 Hf at 2.47 Å
S ×1 at 0.9666 0.9835 0.1421; neighbours 1 Cr at 2.34 Å, 2 Cu at 2.36–2.57 Å, 1 Hf at 2.46 Å
S ×1 at 0.0457 0.0434 0.6076; neighbours 2 Cu at 2.30 Å, 1 Cr at 2.44 Å, 2 Hf at 2.56–2.84 Å
S ×1 at 0.8498 0.5412 0.6093; neighbours 2 Cu at 2.27–2.39 Å, 1 Hf at 2.47 Å, 2 Cr at 2.57–2.62 Å
S ×1 at 0.2108 0.4699 0.1110; neighbours 2 Cu at 2.27–2.35 Å, 2 Hf at 2.40–3.46 Å, 1 Cr at 2.43 Å
S ×1 at 0.9202 0.7856 0.5007; neighbours 2 Cr at 2.39–2.41 Å, 1 Hf at 2.52 Å, 1 Cu at 2.69 Å
S ×1 at 0.0107 0.2307 0.0207; neighbours 2 Cr at 2.32–2.39 Å, 1 Hf at 2.55 Å
S ×1 at 0.9749 0.7381 0.0078; neighbours 2 Cr at 2.44–2.76 Å, 2 Hf at 2.59–2.70 Å
S ×1 at 0.1308 0.2911 0.5144; neighbours 1 Cr at 2.45 Å, 2 Hf at 2.52 Å
S ×1 at 0.4165 0.7782 0.5026; neighbours 1 Cu at 2.27 Å, 3 Cr at 2.37–2.44 Å
S ×1 at 0.4948 0.2231 0.0231; neighbours 2 Cr at 2.40–2.45 Å, 2 Hf at 2.56–2.73 Å
S ×1 at 0.4563 0.7027 0.0332; neighbours 2 Cr at 2.28–2.36 Å, 1 Hf at 2.49 Å, 1 Cu at 2.90 Å
S ×1 at 0.6506 0.2742 0.5115; neighbours 1 Cu at 2.33 Å, 1 Cr at 2.40 Å, 2 Hf at 2.57–2.61 Å
S ×1 at 0.1235 0.7621 0.7305; neighbours 2 Cu at 2.38–2.46 Å, 1 Cr at 2.41 Å, 2 Hf at 2.56–2.60 Å
S ×1 at 0.9162 0.2285 0.2802; neighbours 2 Cu at 2.34–2.44 Å, 1 Cr at 2.36 Å, 2 Hf at 2.57–2.61 Å
S ×1 at 0.2124 0.7474 0.2526; neighbours 2 Cu at 2.35–2.52 Å, 2 Cr at 2.41 Å, 1 Hf at 2.54 Å
S ×1 at 0.7654 0.2806 0.7888; neighbours 2 Cu at 2.28–2.38 Å, 1 Cr at 2.51 Å, 2 Hf at 2.61 Å
S ×1 at 0.6008 0.7489 0.7942; neighbours 1 Cu at 2.26 Å, 1 Cr at 2.38 Å, 2 Hf at 2.56–2.74 Å
S ×1 at 0.4116 0.2436 0.2935; neighbours 2 Cu at 2.36–2.45 Å, 3 Hf at 2.53–2.77 Å
S ×1 at 0.6829 0.7359 0.2785; neighbours 2 Cu at 2.30–2.94 Å, 2 Cr at 2.32–2.35 Å, 1 Hf at 2.59 Å
S ×1 at 0.2778 0.2443 0.7858; neighbours 1 Cu at 2.30 Å, 1 Cr at 2.41 Å, 2 Hf at 2.51–2.56 Å
Volume 122.7 Å³ per formula unit, formation energy -166 kcal/mol

---

CuCrHfS4
Space group P2/c (No. 13), 14 atoms in the conventional cell
Cell: a = 3.591 Å, b = 6.033 Å, c = 12.527 Å, β = 105.53 °
Hf ×2 at 0.0000 0.5000 0.0000; neighbours 6 S at 2.51–2.53 Å
Cr ×2 at 0.5000 0.0000 0.0000; neighbours 6 S at 2.43–2.45 Å
Cu ×2 at 0.5000 0.9407 0.7500; neighbours 4 S at 2.29–2.41 Å
S ×4 at 0.1025 0.8477 0.1140; neighbours 1 Cu at 2.29 Å, 2 Cr at 2.43–2.45 Å, 1 Hf at 2.51 Å
S ×4 at 0.3895 0.6732 0.8809; neighbours 1 Cu at 2.41 Å, 1 Cr at 2.44 Å, 2 Hf at 2.52 Å
Volume 130.7 Å³ per formula unit, formation energy -185 kcal/mol

---

CuCrHfS4
Space group P2/m (No. 10), 14 atoms in the conventional cell
Cell: a = 6.029 Å, b = 3.558 Å, c = 11.697 Å, β = 91.33 °
Hf ×2 at 0.0002 0.5000 0.2442; neighbours 6 S at 2.50–2.56 Å
Cr ×2 at 0.4800 0.0000 0.7440; neighbours 6 S at 2.42–2.48 Å
Cu ×1 at 0.0000 0.5000 0.5000; neighbours 6 S at 2.43–2.61 Å
Cu ×1 at 0.5000 0.0000 0.0000; neighbours 6 S at 2.40–2.55 Å
S ×2 at 0.3252 0.5000 0.6268; neighbours 2 Cr at 2.42 Å, 1 Cu at 2.43 Å, 1 Hf at 2.50 Å
S ×2 at 0.8289 0.0000 0.1202; neighbours 1 Cu at 2.40 Å, 1 Cr at 2.48 Å, 2 Hf at 2.50 Å
S ×2 at 0.8126 0.0000 0.6298; neighbours 1 Cr at 2.44 Å, 2 Hf at 2.56 Å, 2 Cu at 2.61 Å
S ×2 at 0.3588 0.5000 0.1368; neighbours 2 Cr at 2.45 Å, 1 Hf at 2.53 Å, 2 Cu at 2.55 Å
Volume 125.4 Å³ per formula unit, formation energy -184 kcal/mol